Polymorphs of Ho2Co17 (calculated, machine-learned potential, ±12 kJ/mol)

a) R-3m, 238.6 Å³ per formula unit, relative energy 0.0 kJ/mol; a = 8.268 Å, c = 12.094 Å
   Ho (0.333, 0.667, 0.323): 19 Co at 2.95–3.20 Å, 4 Ho at 3.78–4.78 Å
   Co (0.833, 0.667, 0.167): 10 Co at 2.37–2.53 Å, 2 Ho at 3.20 Å
   Co (0.957, 0.333, 0.333): 10 Co at 2.37–2.67 Å, 2 Ho at 2.95 Å
   Co (0.166, 0.331, 0.180): 9 Co at 2.38–2.58 Å, 3 Ho at 2.96–3.16 Å
   Co (0.333, 0.667, 0.571): 13 Co at 2.33–2.67 Å, 1 Ho at 2.99 Å

b) P6_3/mmc, 238.5 Å³ per formula unit, relative energy 1.4 kJ/mol; a = 8.266 Å, c = 8.061 Å
   Ho (0.000, 0.000, 0.750): 18 Co at 2.92–3.23 Å, 5 Ho at 4.03–4.77 Å
   Ho (0.667, 0.333, 0.250): 20 Co at 2.87–3.12 Å, 3 Ho at 4.77 Å
   Co (0.667, 0.333, 0.607): 13 Co at 2.31–2.66 Å, 1 Ho at 2.87 Å
   Co (0.000, 0.500, 0.500): 10 Co at 2.38–2.54 Å, 2 Ho at 3.12 Å
   Co (0.954, 0.626, 0.750): 10 Co at 2.34–2.66 Å, 2 Ho at 2.92–2.98 Å
   Co (0.332, 0.166, 0.479): 9 Co at 2.40–2.60 Å, 3 Ho at 3.01–3.23 Å

---

Polymorphs of Ho2Fe17C (±7 meV/atom)

1) Amm2, 260.5 Å³ per formula unit, relative energy 0 meV/atom; a = 8.263 Å, b = 8.511 Å, c = 14.819 Å
   Ho: 0 to 2 C at 2.46–2.49 Å, 18 to 20 Fe at 2.94–3.37 Å, 0 to 2 Ho at 4.13 Å
   Fe: 0 to 1 C at 1.86–1.91 Å, 9 to 13 Fe at 2.36–3.53 Å, 1 to 3 Ho at 2.94–3.37 Å
   C: 4 Fe at 1.86–1.91 Å, 2 Ho at 2.46–2.49 Å
2) C2/m, 260.5 Å³ per formula unit, relative energy 1 meV/atom; a = 9.619 Å, b = 8.578 Å, c = 6.397 Å, β = 99.2 °
   Ho: 1 C at 2.48 Å, 19 Fe at 2.99–3.29 Å, 1 Ho at 3.94 Å
   Fe: 0 to 1 C at 1.86–1.92 Å, 9 to 13 Fe at 2.39–3.52 Å, 1 to 3 Ho at 2.99–3.29 Å
   C: 4 Fe at 1.86–1.92 Å, 2 Ho at 2.48 Å